Relaxed crystal structures (calculated, ±1.2 kcal/mol per atom)

### Cd3H14N2S3O16
Space group P2_1 (No. 4), 76 atoms in the conventional cell
Cell: a = 7.844 Å, b = 9.948 Å, c = 10.133 Å, β = 111.75 °
Cd ×2; neighbours 6 O at 2.26–2.32 Å
Cd ×2; neighbours 6 O at 2.22–2.35 Å
Cd ×2; neighbours 6 O at 2.22–2.38 Å
H ×2; neighbours 1 O at 0.97 Å
H ×2; neighbours 1 O at 0.97 Å
H ×2; neighbours 1 O at 0.98 Å
H ×2; neighbours 1 O at 0.98 Å
H ×2; neighbours 1 O at 0.97 Å
H ×2; neighbours 1 O at 0.97 Å
H ×2; neighbours 1 N at 1.03 Å
H ×2; neighbours 1 N at 1.02 Å
H ×2; neighbours 1 N at 1.02 Å
H ×2; neighbours 1 N at 1.03 Å
H ×2; neighbours 1 N at 1.03 Å
H ×2; neighbours 1 N at 1.02 Å
H ×2; neighbours 1 N at 1.02 Å
H ×2; neighbours 1 N at 1.02 Å
S ×2; neighbours 4 O at 1.47–1.48 Å
S ×2; neighbours 4 O at 1.47–1.49 Å
S ×2; neighbours 4 O at 1.47–1.49 Å
N ×2; neighbours 4 H at 1.02 Å
N ×2; neighbours 4 H at 1.02 Å
O ×2; neighbours 1 S at 1.47 Å, 1 Cd at 2.26 Å
O ×2; neighbours 1 S at 1.47 Å, 1 Cd at 2.22 Å
O ×2; neighbours 1 S at 1.47 Å, 1 Cd at 2.28 Å
O ×2; neighbours 1 S at 1.48 Å, 1 Cd at 2.29 Å
O ×2; neighbours 1 S at 1.47 Å
O ×2; neighbours 1 S at 1.47 Å
O ×2; neighbours 1 S at 1.48 Å, 1 Cd at 2.29 Å
O ×2; neighbours 1 S at 1.49 Å, 1 Cd at 2.29 Å
O ×2; neighbours 1 S at 1.48 Å, 1 Cd at 2.32 Å
O ×2; neighbours 1 S at 1.47 Å, 1 Cd at 2.35 Å
O ×2; neighbours 1 S at 1.47 Å, 1 Cd at 2.38 Å
O ×2; neighbours 1 S at 1.49 Å, 1 Cd at 2.29 Å
O ×2; neighbours 1 H at 0.97 Å, 3 Cd at 2.22–2.26 Å
O ×2; neighbours 1 H at 0.97 Å, 3 Cd at 2.24–2.28 Å
O ×2; neighbours 2 H at 0.97 Å, 1 Cd at 2.29 Å
O ×2; neighbours 2 H at 0.97 Å, 1 Cd at 2.35 Å
Volume 367.2 Å³ per formula unit, formation energy −1080 kcal/mol

### Mg6YMo
Space group Amm2 (No. 38), 16 atoms in the conventional cell
Cell: a = 5.001 Å, b = 6.243 Å, c = 11.269 Å
Y ×2; neighbours 2 Mo at 2.89 Å, 10 Mg at 3.04–3.40 Å
Mg ×4; neighbours 8 Mg at 2.96–3.32 Å, 2 Y at 3.04–3.40 Å, 2 Mo at 3.15 Å
Mg ×2; neighbours 10 Mg at 3.07–3.32 Å, 2 Y at 3.13 Å
Mg ×4; neighbours 8 Mg at 3.01–3.26 Å, 2 Mo at 3.17–3.27 Å, 2 Y at 3.23 Å
Mg ×2; neighbours 10 Mg at 3.07–3.26 Å, 2 Mo at 3.12 Å
Mo ×2; neighbours 2 Y at 2.89 Å, 10 Mg at 3.12–3.27 Å
Volume 175.9 Å³ per formula unit, formation energy 40 kcal/mol

### Na14Ga4Sn4Si9S3O48
Space group P1 (No. 1), 246 atoms in the conventional cell
Cell: a = 8.859 Å, b = 15.367 Å, c = 21.647 Å, α = 90.34 °, β = 90.00 °, γ = 90.02 °
Na: neighbours 6 to 8 O at 2.26–3.03 Å
Ga: neighbours 5 to 6 O at 1.81–2.31 Å
Si: neighbours 4 O at 1.59–1.67 Å
Sn: neighbours 6 O at 1.93–2.27 Å
S: neighbours 4 O at 1.44–1.51 Å
O: neighbours 0 to 1 Si at 1.59–1.67 Å, 0 to 1 Ga at 1.81–2.31 Å, 0 to 3 Na at 2.26–3.03 Å, 0 to 1 S at 1.44–1.51 Å, 0 to 1 Sn at 1.93–2.27 Å
Volume 982.3 Å³ per formula unit, formation energy −4534 kcal/mol

### DyHo3
Space group I4/mmm (No. 139), 8 atoms in the conventional cell
Cell: a = 4.937 Å, c = 9.875 Å
Dy ×2; neighbours 12 Ho at 3.49 Å
Ho ×4; neighbours 8 Ho at 3.49 Å, 4 Dy at 3.49 Å
Ho ×2; neighbours 4 Dy at 3.49 Å, 8 Ho at 3.49 Å
Volume 120.4 Å³ per formula unit, formation energy 2 kcal/mol
Same arrangement of atoms: CsBa3, Pr3Sm, SrTb3, La3Sm